Mixtures of solids and their lowest-energy products at 0 K (computed)

LuI3 + NdI3: no products of lower energy found
Bi2O3 + Cu: no products of lower energy found
CdI2 + Hg: no products of lower energy found
CrI3 + Pr ⟶ Cr + PrI3   -368 ± 10 kJ/mol
3 ZrSe2 + 4 Sc ⟶ 4 ScSe + Zr2Se + ZrSe   -690 ± 50 kJ/mol
3 H2Se + 2 Rh ⟶ 3 H2 + Rh2Se3   -247 ± 60 kJ/mol
3 Ag2O + 2 Tm ⟶ 6 Ag + Tm2O3   -1796 ± 20 kJ/mol
MgI2 + TaI5: no products of lower energy found

* * *

Rb2Se + BaSe: no products of lower energy found
PdS2 + 4 Na -> Pd + 2 Na2S   -6.73 ± 0.2 eV
MgTe + Rb2Te: no products of lower energy found
3 HgO + 3 Tl2O -> 3 Hg + Tl2O3 + Tl4O3   -1.20 ± 0.3 eV
3 GeCl4 + 4 Ac -> 3 Ge + 4 AcCl3   -28.95 ± 0.4 eV
SrF2 + Tl: no products of lower energy found

* * *

2 EuBr3 + Pb -> 2 EuBr2 + PbBr2
Formation energies (kJ/mol): EuBr3 -733.9; Pb 0.0; EuBr2 -699.4; PbBr2 -264.8.
ΔE = 2×(-699.4) + 1×(-264.8) − 2×(-733.9) − 1×(0.0) ≈ -196 ± 17 kJ/mol

Gd2S3 + Ni: no products of lower energy found

Lu2O3 + U: no products of lower energy found

ZnCl2 + TlCl: no products of lower energy found

* * *

Hg2Cl2 + W: no products of lower energy found
RuBr3 + KBr: no products of lower energy found
MgCl2 + Sr ⟶ Mg + SrCl2   -194 ± 8 kJ/mol

* * *

CuCl2 + CCl3: no products of lower energy found
NdI3 + Pm → NdI2 + PmI   -0.60 ± 0.1 eV
Sm2S3 + Th → 2 SmS + ThS   -1.75 ± 0.5 eV
2 AlI3 + 3 Ba → 2 Al + 3 BaI2   -12.70 ± 0.2 eV

* * *

PmBr3 + W: no products of lower energy found
3 NiSe + 2 Tm → 3 Ni + Tm2Se3   -190 ± 7 kcal/mol
9 TcBr4 + 12 Tl → Tc + 8 TcBr3 + 12 TlBr   -343 ± 18 kcal/mol
21 PuTe2 + 28 Lu → Lu11Te4 + 17 LuTe + 21 PuTe   -850 ± 40 kcal/mol
CeSe2 + Sc → CeSe + ScSe   -47 ± 4 kcal/mol
HoI3 + Ni: no products of lower energy found
CoCl2 + AcCl3: no products of lower energy found
Nd2Te3 + Mo: no products of lower energy found
CO2 + PbO → PbCO3   -15 ± 1.9 kcal/mol
RuO2 + Sc2O3: no products of lower energy found